Relaxed crystal structures (calculated, machine-learned potential, ±3 kJ/mol per atom)

Li2MnSiO5
Space group P4/nmm (No. 129), 18 atoms in the conventional cell, origin choice 2
Cell: a = 6.288 Å, c = 4.362 Å
Li ×4 at 0.0000 0.0000 0.0000; neighbours 6 O at 2.00–2.44 Å
Mn ×2 at 0.7500 0.7500 0.3774; neighbours 6 O at 1.71–2.65 Å
Si ×2 at 0.2500 0.7500 0.5000; neighbours 4 O at 1.62 Å
O ×2 at 0.2500 0.2500 0.2304; neighbours 2 Mn at 1.71–2.65 Å, 4 Li at 2.44 Å
O ×8 at 0.0426 0.7500 0.2785; neighbours 1 Si at 1.62 Å, 1 Mn at 1.89 Å, 2 Li at 2.00 Å
Volume 86.2 Å³ per formula unit, formation energy -2135 kJ/mol

LiMn2Si2O7
Space group Cc (No. 9), 48 atoms in the conventional cell
Cell: a = 5.078 Å, b = 8.169 Å, c = 13.398 Å, β = 91.79 °
Li ×4 at 0.9672 0.6840 0.9149; neighbours 4 O at 1.87–2.04 Å
Mn ×4 at 0.9824 0.0286 0.2549; neighbours 5 O at 1.88–2.19 Å
Mn ×4 at 0.4614 0.5019 0.0185; neighbours 5 O at 2.02–2.55 Å
Si ×4 at 0.9603 0.3255 0.8557; neighbours 4 O at 1.58–1.68 Å
Si ×4 at 0.9451 0.3452 0.6415; neighbours 4 O at 1.58–1.67 Å
O ×4 at 0.2361 0.5739 0.1507; neighbours 1 Si at 1.62 Å, 2 Mn at 1.88–2.22 Å
O ×4 at 0.2710 0.6238 0.3573; neighbours 1 Si at 1.63 Å, 2 Mn at 1.93–2.55 Å, 1 Li at 2.00 Å
O ×4 at 0.9036 0.7660 0.2447; neighbours 2 Si at 1.67 Å, 1 Mn at 2.19 Å
O ×4 at 0.8945 0.2423 0.5433; neighbours 1 Si at 1.58 Å, 1 Li at 1.87 Å, 1 Mn at 2.05 Å
O ×4 at 0.8603 0.1985 0.9347; neighbours 1 Si at 1.58 Å, 1 Li at 2.01 Å, 1 Mn at 2.02 Å
O ×4 at 0.7223 0.4886 0.6484; neighbours 1 Si at 1.63 Å, 2 Mn at 1.91–2.16 Å
O ×4 at 0.7726 0.4885 0.8535; neighbours 1 Si at 1.64 Å, 1 Mn at 1.95 Å, 1 Li at 2.04 Å
Volume 138.9 Å³ per formula unit, formation energy -3029 kJ/mol

### Li2Mn5Si5O16
Space group P1 (No. 1), 28 atoms in the conventional cell
Cell: a = 5.095 Å, b = 7.015 Å, c = 10.154 Å, α = 91.15 °, β = 90.04 °, γ = 90.60 °
Li ×1; neighbours 3 O at 1.85–2.11 Å
Li ×1; neighbours 4 O at 1.90–2.40 Å
Mn ×1; neighbours 4 O at 2.02–2.09 Å
Mn ×1; neighbours 4 O at 2.03–2.16 Å
Mn ×1; neighbours 4 O at 2.04–2.08 Å
Mn ×1; neighbours 4 O at 2.03–2.08 Å
Mn ×1; neighbours 4 O at 2.01–2.04 Å
Si ×1; neighbours 4 O at 1.61–1.65 Å
Si ×1; neighbours 4 O at 1.61–1.67 Å
Si ×1; neighbours 4 O at 1.60–1.69 Å
Si ×1; neighbours 4 O at 1.59–1.65 Å
Si ×1; neighbours 4 O at 1.60–1.64 Å
O ×1; neighbours 1 Si at 1.61 Å, 2 Mn at 2.04–2.09 Å
O ×1; neighbours 2 Si at 1.62–1.69 Å, 1 Li at 2.10 Å
O ×1; neighbours 1 Si at 1.61 Å, 2 Mn at 2.03–2.06 Å
O ×1; neighbours 1 Si at 1.62 Å, 2 Mn at 2.03–2.05 Å
O ×1; neighbours 1 Si at 1.60 Å, 1 Li at 1.90 Å, 1 Mn at 2.05 Å
O ×1; neighbours 2 Si at 1.65–1.67 Å, 1 Li at 2.11 Å
O ×1; neighbours 1 Si at 1.62 Å, 2 Mn at 2.07–2.16 Å
O ×1; neighbours 1 Si at 1.60 Å, 1 Li at 1.85 Å, 1 Mn at 2.03 Å
O ×1; neighbours 1 Si at 1.59 Å, 1 Li at 1.89 Å, 1 Mn at 2.08 Å
O ×1; neighbours 1 Si at 1.64 Å, 2 Mn at 2.04–2.08 Å
O ×1; neighbours 2 Si at 1.61–1.64 Å
O ×1; neighbours 1 Si at 1.63 Å, 2 Mn at 2.02 Å
O ×1; neighbours 1 Si at 1.60 Å, 2 Mn at 2.01–2.04 Å
O ×1; neighbours 1 Si at 1.60 Å, 1 Li at 1.94 Å, 1 Mn at 2.03 Å
O ×1; neighbours 2 Si at 1.62–1.65 Å, 1 Li at 2.40 Å
O ×1; neighbours 1 Si at 1.64 Å, 2 Mn at 2.01–2.03 Å
Volume 362.8 Å³ per formula unit, formation energy -7292 kJ/mol

### Li3MnSi2O7
Space group P1 (No. 1), 13 atoms in the conventional cell
Cell: a = 4.656 Å, b = 5.009 Å, c = 6.757 Å, α = 102.20 °, β = 90.83 °, γ = 117.51 °
Li ×1; neighbours 4 O at 1.81–2.06 Å
Li ×1; neighbours 4 O at 1.86–2.25 Å
Li ×1; neighbours 4 O at 1.85–2.12 Å
Mn ×1; neighbours 5 O at 1.89–2.13 Å
Si ×1; neighbours 4 O at 1.62–1.64 Å
Si ×1; neighbours 4 O at 1.57–1.66 Å
O ×1; neighbours 1 Si at 1.64 Å, 1 Li at 1.88 Å, 1 Mn at 1.90 Å
O ×1; neighbours 1 Si at 1.62 Å, 2 Li at 1.85–1.92 Å, 1 Mn at 2.13 Å
O ×1; neighbours 1 Si at 1.62 Å, 2 Li at 1.94–2.06 Å, 1 Mn at 2.03 Å
O ×1; neighbours 1 Si at 1.63 Å, 1 Mn at 1.89 Å, 2 Li at 2.01–2.11 Å
O ×1; neighbours 1 Si at 1.57 Å, 2 Li at 1.81–1.86 Å
O ×1; neighbours 2 Si at 1.64–1.66 Å, 1 Li at 2.25 Å
O ×1; neighbours 1 Si at 1.65 Å, 1 Mn at 1.90 Å, 2 Li at 2.00–2.12 Å
Volume 135.5 Å³ per formula unit, formation energy -3306 kJ/mol

### Li2MnSi2O6
Space group C2 (No. 5), 44 atoms in the conventional cell
Cell: a = 10.542 Å, b = 10.512 Å, c = 5.083 Å, β = 117.78 °
Li ×4; neighbours 4 O at 1.94–2.11 Å
Li ×2; neighbours 4 O at 1.86–1.99 Å
Li ×2; neighbours 4 O at 1.81–2.03 Å
Mn ×2; neighbours 4 O at 1.99–2.10 Å
Mn ×2; neighbours 4 O at 1.97–2.07 Å
Si ×4; neighbours 4 O at 1.59–1.66 Å
Si ×4; neighbours 4 O at 1.58–1.66 Å
O ×4; neighbours 1 Si at 1.65 Å, 1 Li at 2.03 Å, 2 Mn at 2.07–2.10 Å
O ×4; neighbours 1 Si at 1.59 Å, 3 Li at 1.94–2.01 Å
O ×4; neighbours 1 Si at 1.61 Å, 2 Li at 1.86–2.04 Å, 1 Mn at 1.99 Å
O ×4; neighbours 2 Si at 1.63 Å
O ×4; neighbours 2 Si at 1.66 Å, 1 Li at 2.11 Å
O ×4; neighbours 1 Si at 1.58 Å, 1 Li at 1.81 Å, 1 Mn at 1.97 Å
Volume 124.6 Å³ per formula unit, formation energy -2943 kJ/mol